Relaxed crystal structure (calculated, ±0.03 eV per atom)

TlInP2Se6
Space group P-1 (No. 2), 20 atoms in the conventional cell
Cell: a = 6.437 Å, b = 7.504 Å, c = 12.070 Å, α = 100.39 °, β = 93.93 °, γ = 113.39 °
Tl ×2 at 0.1867 0.8297 0.5380; neighbours 7 Se at 3.17–3.71 Å
In ×2 at 0.7058 0.4301 0.9070; neighbours 6 Se at 2.68–2.84 Å
P ×2 at 0.0675 0.1556 0.7969; neighbours 3 Se at 2.13–2.24 Å, 1 P at 2.23 Å
P ×2 at 0.1969 0.4479 0.7461; neighbours 3 Se at 2.14–2.23 Å, 1 P at 2.23 Å
Se ×2 at 0.6425 0.9244 0.1836; neighbours 1 P at 2.19 Å, 1 In at 2.68 Å, 1 Tl at 3.40 Å
Se ×2 at 0.6746 0.5861 0.4112; neighbours 1 P at 2.14 Å, 2 Tl at 3.17–3.71 Å
Se ×2 at 0.0546 0.7842 0.0368; neighbours 1 P at 2.24 Å, 2 In at 2.76–2.80 Å
Se ×2 at 0.5320 0.3409 0.1095; neighbours 1 P at 2.23 Å, 2 In at 2.74–2.84 Å
Se ×2 at 0.2038 0.0595 0.3315; neighbours 1 P at 2.13 Å, 2 Tl at 3.26–3.35 Å
Se ×2 at 0.0981 0.4793 0.2764; neighbours 1 P at 2.19 Å, 1 In at 2.68 Å, 2 Tl at 3.57 Å
Volume 260.0 Å³ per formula unit, formation energy -3.39 eV per formula unit